Polymorphs of BaSi2O9 (calculated, ±8 kJ/mol)

1) P2_1/c, 164.6 Å³ per formula unit, energy above the lowest 0.0 kJ/mol
   Ba: 10 O at 2.65–3.35 Å
   Si: 4 to 5 O at 1.60–1.76 Å
   O: 0 to 2 Si at 1.60–1.76 Å, 0 to 3 Ba at 2.65–3.35 Å, 0 to 1 O at 1.20–1.56 Å
2) P2_1/c, 164.5 Å³ per formula unit, energy above the lowest 74.9 kJ/mol
   Ba: 14 O at 2.63–3.54 Å
   Si: 4 O at 1.57–1.65 Å
   O: 0 to 2 Si at 1.57–1.65 Å, 0 to 2 O at 1.26–1.51 Å, 0 to 3 Ba at 2.63–3.54 Å


Polymorphs of BaSiC (±7 meV/atom)

a) P2_1/c, 73.0 Å³ per formula unit, relative energy 0 meV/atom; a = 5.777 Å, b = 9.093 Å, c = 12.354 Å, β = 115.8 °
   Ba (0.298, 0.029, 0.661): 3 C at 2.73–3.39 Å, 7 Si at 3.30–3.90 Å, 9 Ba at 4.00–5.14 Å
   Ba (0.790, 0.137, 0.055): 4 C at 2.74–3.09 Å, 5 Si at 3.30–3.72 Å, 8 Ba at 3.91–5.12 Å
   Si (0.737, 0.669, 0.123): 2 C at 1.95–2.01 Å, 1 Si at 2.37 Å, 6 Ba at 3.30–3.90 Å
   Si (0.899, 0.176, 0.815): 2 C at 1.98–2.03 Å, 1 Si at 2.37 Å, 6 Ba at 3.30–3.82 Å
   C (0.958, 0.693, 0.042): 1 C at 1.47 Å, 2 Si at 1.95–1.98 Å, 3 Ba at 2.73–2.75 Å
   C (0.792, 0.823, 0.021): 1 C at 1.47 Å, 2 Si at 2.01–2.03 Å, 4 Ba at 2.89–3.39 Å

b) I4mm, 89.5 Å³ per formula unit, relative energy 448 meV/atom; a = 4.742 Å, c = 7.958 Å
   Ba (0.000, 0.000, 0.007): 5 C at 2.89–3.52 Å, 5 Si at 3.36–3.41 Å, 12 Ba at 4.74–5.20 Å
   Si (0.500, 0.500, 0.084): 1 C at 1.70 Å, 5 Ba at 3.36–3.41 Å
   C (0.000, 0.000, 0.371): 1 Si at 1.70 Å, 5 Ba at 2.89–3.52 Å

c) P2_1/c, 71.5 Å³ per formula unit, relative energy 18 meV/atom; a = 6.432 Å, b = 8.318 Å, c = 11.126 Å, β = 106.1 °
   Ba (0.070, 0.964, 0.304): 2 C at 2.82–2.92 Å, 7 Si at 3.28–4.03 Å, 9 Ba at 4.00–5.16 Å
   Ba (0.543, 0.185, 0.900): 4 C at 2.82–3.27 Å, 6 Si at 3.29–3.97 Å, 9 Ba at 3.93–5.26 Å
   Si (0.644, 0.599, 0.905): 2 C at 2.02–2.04 Å, 1 Si at 2.36 Å, 6 Ba at 3.28–3.59 Å
   Si (0.901, 0.794, 0.004): 2 C at 1.98–2.02 Å, 1 Si at 2.36 Å, 7 Ba at 3.32–4.03 Å
   C (0.770, 0.776, 0.822): 1 C at 1.44 Å, 2 Si at 1.98–2.02 Å, 3 Ba at 2.82–2.92 Å
   C (0.385, 0.158, 0.120): 1 C at 1.44 Å, 2 Si at 2.02–2.04 Å, 3 Ba at 2.91–3.27 Å


Polymorphs of BaSiO3 (±3 kJ/mol)

a) P2_1/c, 75.7 Å³ per formula unit, relative energy 12.5 kJ/mol; a = 7.778 Å, b = 6.263 Å, c = 14.130 Å, β = 118.3 °
   Ba: 8 to 10 O at 2.61–3.58 Å
   Si: 4 O at 1.59–1.69 Å
   O: 1 to 2 Si at 1.59–1.69 Å, 2 to 4 Ba at 2.61–3.58 Å
b) P6_3/mmc, 55.2 Å³ per formula unit, relative energy 166.8 kJ/mol; a = 5.414 Å, c = 13.043 Å
   Ba: 12 O at 2.69–2.77 Å
   Si: 6 O at 1.82–1.88 Å, 0 to 1 Si at 2.46 Å
   O: 2 Si at 1.82–1.88 Å, 4 Ba at 2.69–2.77 Å
c) C2/c, 84.0 Å³ per formula unit, relative energy 0.0 kJ/mol; a = 12.896 Å, b = 7.465 Å, c = 11.281 Å, β = 111.8 °
   Ba: 8 O at 2.64–2.87 Å
   Si: 4 O at 1.59–1.67 Å
   O: 1 to 2 Si at 1.59–1.67 Å, 2 to 3 Ba at 2.64–2.87 Å


Polymorphs of BaSm5Al3Si9N20O (±7 meV/atom)

A) P1, 474.2 Å³ per formula unit, energy above the lowest 17 meV/atom; a = 6.006 Å, b = 9.454 Å, c = 9.552 Å, α = 61.0 °, β = 89.9 °, γ = 90.0 °
   Ba: 2 O at 2.86–3.15 Å, 7 N at 3.01–3.70 Å
   Sm: 0 to 1 O at 2.32–2.36 Å, 5 to 10 N at 2.31–3.25 Å
   Al: 4 N at 1.80–1.94 Å
   Si: 4 N at 1.69–1.95 Å
   N: 1 to 3 Si at 1.69–1.95 Å, 0 to 2 Al at 1.80–1.94 Å, 0 to 3 Sm at 2.31–3.25 Å, 0 to 1 Ba at 3.01–3.70 Å
   O: 3 Sm at 2.32–2.36 Å, 2 Ba at 2.86–3.15 Å

B) P1, 476.0 Å³ per formula unit, energy above the lowest 0 meV/atom; a = 6.123 Å, b = 9.470 Å, c = 9.474 Å, α = 60.0 °, β = 89.9 °, γ = 89.8 °
   Ba: 2 O at 3.06 Å, 6 N at 3.08–3.25 Å
   Sm: 5 to 10 N at 2.33–3.22 Å, 0 to 1 O at 2.35 Å
   Al: 4 N at 1.81–2.03 Å
   Si: 4 N at 1.68–1.90 Å
   N: 1 to 3 Si at 1.68–1.90 Å, 0 to 1 Al at 1.81–2.03 Å, 0 to 3 Sm at 2.33–3.22 Å, 0 to 1 Ba at 3.08–3.25 Å
   O: 3 Sm at 2.35 Å, 2 Ba at 3.06 Å